Relaxed crystal structures (calculated, ±0.05 eV/atom)

HoCo6Ge6
Space group P6/mmm (No. 191), 13 atoms in the conventional cell
Cell: a = 5.077 Å, c = 7.796 Å
Ho ×1; neighbours 8 Ge at 2.69–2.93 Å, 12 Co at 3.21 Å
Co ×6; neighbours 6 Ge at 2.43–2.64 Å, 4 Co at 2.54 Å, 2 Ho at 3.21 Å
Ge ×2; neighbours 6 Co at 2.45 Å, 3 Ho at 2.93 Å
Ge ×2; neighbours 6 Co at 2.43 Å
Ge ×2; neighbours 1 Ge at 2.42 Å, 6 Co at 2.64 Å, 1 Ho at 2.69 Å
Volume 174.0 Å³ per formula unit, formation energy -0.373 eV/atom

HoCo2Ge2
Space group I4/mmm (No. 139), 10 atoms in the conventional cell
Cell: a = 3.930 Å, c = 10.060 Å
Ho ×2; neighbours 10 Ge at 3.05–3.76 Å, 8 Co at 3.19 Å, 4 Ho at 3.93 Å
Co ×4; neighbours 4 Ge at 2.33 Å, 4 Co at 2.78 Å, 4 Ho at 3.19 Å
Ge ×4; neighbours 4 Co at 2.33 Å, 1 Ge at 2.53 Å, 5 Ho at 3.05–3.76 Å
Volume 77.7 Å³ per formula unit, formation energy -0.682 eV/atom

Ho7Co4InGe12
Space group P4/m (No. 83), 24 atoms in the conventional cell
Cell: a = 10.249 Å, c = 4.152 Å
Ho ×4; neighbours 7 Ge at 2.91–3.03 Å, 2 Co at 3.01 Å, 2 In at 3.28 Å, 6 Ho at 3.60–4.15 Å
Ho ×1; neighbours 12 Ge at 2.95–3.15 Å, 4 Co at 3.10 Å, 2 Ho at 4.15 Å
Ho ×2; neighbours 10 Ge at 3.03–3.23 Å, 4 Co at 3.31 Å, 6 Ho at 3.75–4.15 Å
In ×1; neighbours 4 Ge at 2.93 Å, 8 Ho at 3.28 Å
Co ×4; neighbours 5 Ge at 2.31–2.42 Å, 5 Ho at 3.01–3.31 Å
Ge ×4; neighbours 1 Co at 2.35 Å, 1 Ge at 2.55 Å, 6 Ho at 2.91–3.03 Å, 1 In at 2.93 Å
Ge ×4; neighbours 2 Co at 2.31 Å, 4 Ho at 2.95–3.20 Å
Ge ×4; neighbours 2 Co at 2.37–2.42 Å, 1 Ge at 2.55 Å, 5 Ho at 3.02–3.23 Å
Volume 436.1 Å³ per formula unit, formation energy -0.763 eV/atom

LaCoGe
Space group P4/nmm (No. 129), 6 atoms in the conventional cell
Cell: a = 4.168 Å, c = 7.090 Å
La ×2; neighbours 4 Co at 3.04 Å, 6 Ge at 3.09–3.61 Å, 8 La at 3.98–4.17 Å
Co ×2; neighbours 4 Ge at 2.44 Å, 4 Co at 2.95 Å, 4 La at 3.04 Å
Ge ×2; neighbours 4 Co at 2.44 Å, 6 La at 3.09–3.61 Å
Volume 61.6 Å³ per formula unit, formation energy -0.662 eV/atom

La5CoGe3
Space group P6_3/mcm (No. 193), 18 atoms in the conventional cell
Cell: a = 9.026 Å, c = 7.053 Å
La ×6; neighbours 2 Co at 2.82 Å, 5 Ge at 3.18–3.81 Å, 10 La at 3.82–4.16 Å
La ×4; neighbours 6 Ge at 3.26 Å, 8 La at 3.53–3.90 Å
Co ×2; neighbours 6 La at 2.82 Å
Ge ×6; neighbours 9 La at 3.18–3.81 Å
Volume 248.8 Å³ per formula unit, formation energy -0.585 eV/atom

LiCo6Ge6
Space group P6/mmm (No. 191), 13 atoms in the conventional cell
Cell: a = 5.026 Å, c = 7.627 Å
Li ×1; neighbours 8 Ge at 2.54–2.90 Å, 12 Co at 3.16 Å
Co ×6; neighbours 6 Ge at 2.39–2.59 Å, 4 Co at 2.51 Å, 2 Li at 3.16 Å
Ge ×2; neighbours 6 Co at 2.40 Å, 3 Li at 2.90 Å
Ge ×2; neighbours 6 Co at 2.39 Å
Ge ×2; neighbours 1 Li at 2.54 Å, 1 Ge at 2.55 Å, 6 Co at 2.59 Å
Volume 166.9 Å³ per formula unit, formation energy -0.262 eV/atom

---

Relaxed crystal structures (±1.2 kcal/mol per atom)

### Li2CoGeO4
Space group Pc (No. 7), 16 atoms in the conventional cell
Cell: a = 4.997 Å, b = 5.443 Å, c = 8.054 Å, β = 128.25 °
Li ×2 at 0.2548 0.1626 0.7531; neighbours 4 O at 1.97–2.00 Å
Li ×2 at 0.5058 0.6730 0.0045; neighbours 4 O at 1.93–1.98 Å
Co ×2 at 1.0000 0.3353 0.9989; neighbours 4 O at 1.96–1.99 Å
Ge ×2 at 0.7486 0.8327 0.7534; neighbours 4 O at 1.75 Å
O ×2 at 0.3974 0.8253 0.7535; neighbours 1 Ge at 1.76 Å, 2 Li at 1.93–1.97 Å, 1 Co at 1.97 Å
O ×2 at 0.6296 0.3224 0.0252; neighbours 1 Ge at 1.76 Å, 2 Li at 1.98–2.00 Å, 1 Co at 1.99 Å
O ×2 at 0.0911 0.3185 0.4817; neighbours 1 Ge at 1.76 Å, 1 Co at 1.96 Å, 2 Li at 1.96–1.99 Å
O ×2 at 0.8613 0.8629 0.2526; neighbours 1 Ge at 1.75 Å, 2 Li at 1.95 Å, 1 Co at 1.97 Å
Volume 86.0 Å³ per formula unit, formation energy -376 kcal/mol

---

### Li2CoGe3O8
Space group P2_13 (No. 198), 56 atoms in the conventional cell
Cell: a = 8.157 Å
Li ×4 at 0.5023 0.5023 0.5023; neighbours 4 O at 1.94 Å
Li ×4 at 0.6257 0.3743 0.8743; neighbours 6 O at 2.10 Å
Co ×4 at 0.7462 0.7462 0.7462; neighbours 4 O at 1.96–1.99 Å
Ge ×12 at 0.6277 0.6265 0.1276; neighbours 6 O at 1.82–1.97 Å, 2 Ge at 2.84 Å
O ×12 at 0.6289 0.8949 0.5992; neighbours 2 Ge at 1.85–1.91 Å, 1 Co at 1.96 Å, 1 Li at 2.10 Å
O ×4 at 0.6351 0.8649 0.1351; neighbours 1 Li at 1.94 Å, 3 Ge at 1.95 Å
O ×12 at 0.6495 0.3556 0.6183; neighbours 2 Ge at 1.82–1.87 Å, 2 Li at 1.94–2.10 Å
O ×4 at 0.6132 0.1132 0.3868; neighbours 3 Ge at 1.97 Å, 1 Co at 1.99 Å
Volume 135.7 Å³ per formula unit, formation energy -658 kcal/mol

---

### Li3Co2Ge3O12
Space group Ia-3d (No. 230), 160 atoms in the conventional cell
Cell: a = 11.697 Å
Li ×24 at 0.3750 0.5000 0.2500; neighbours 8 O at 2.25–2.37 Å
Co ×16 at 0.5000 0.0000 0.5000; neighbours 6 O at 1.85 Å
Ge ×24 at 0.0000 0.7500 0.6250; neighbours 4 O at 1.75 Å
O ×96 at 0.3529 0.4710 0.0508; neighbours 1 Ge at 1.75 Å, 1 Co at 1.85 Å, 2 Li at 2.25–2.37 Å
Volume 200.0 Å³ per formula unit, formation energy -722 kcal/mol

---

### Li3Co2Ge2O8
Space group P1 (No. 1), 15 atoms in the conventional cell
Cell: a = 4.996 Å, b = 5.387 Å, c = 6.448 Å, α = 90.67 °, β = 90.09 °, γ = 90.34 °
Li ×1 at 0.4991 0.1750 0.9950; neighbours 4 O at 1.84–1.98 Å
Li ×1 at 0.0002 0.3339 0.7432; neighbours 4 O at 1.97–2.06 Å
Li ×1 at 0.9996 0.8317 0.4941; neighbours 4 O at 1.92–2.06 Å
Co ×1 at 0.0015 0.8328 0.0092; neighbours 4 O at 1.83–1.90 Å
Co ×1 at 0.4976 0.1641 0.4965; neighbours 4 O at 1.92–2.00 Å
Ge ×1 at 0.0171 0.3284 0.2454; neighbours 4 O at 1.72–1.80 Å
Ge ×1 at 0.4925 0.6716 0.7480; neighbours 4 O at 1.72–1.78 Å
O ×1 at 0.3586 0.2903 0.2414; neighbours 1 Ge at 1.72 Å, 1 Li at 1.84 Å, 1 Co at 1.92 Å
O ×1 at 0.3804 0.8257 0.5325; neighbours 1 Ge at 1.72 Å, 1 Li at 1.92 Å, 1 Co at 1.93 Å
O ×1 at 0.3936 0.3605 0.7477; neighbours 1 Ge at 1.74 Å, 2 Li at 1.96 Å, 1 Co at 2.00 Å
O ×1 at 0.3680 0.8332 0.9659; neighbours 1 Ge at 1.76 Å, 1 Co at 1.85 Å, 1 Li at 1.96 Å
O ×1 at 0.8488 0.6873 0.7655; neighbours 1 Ge at 1.78 Å, 1 Co at 1.90 Å, 2 Li at 2.06 Å
O ×1 at 0.8952 0.1686 0.0177; neighbours 1 Ge at 1.80 Å, 1 Co at 1.89 Å, 2 Li at 1.98–2.06 Å
O ×1 at 0.9243 0.6421 0.2337; neighbours 1 Ge at 1.76 Å, 1 Co at 1.83 Å, 1 Li at 1.99 Å
O ×1 at 0.8937 0.1909 0.4715; neighbours 1 Ge at 1.75 Å, 2 Li at 1.98–2.02 Å, 1 Co at 1.99 Å
Volume 173.5 Å³ per formula unit, formation energy -646 kcal/mol

---

### LuCo6Ge6
Space group P6/mmm (No. 191), 13 atoms in the conventional cell
Cell: a = 5.063 Å, c = 7.780 Å
Lu ×1 at 0.0000 0.0000 0.0000; neighbours 8 Ge at 2.68–2.92 Å, 12 Co at 3.20 Å
Co ×6 at 0.5000 0.5000 0.7494; neighbours 6 Ge at 2.43–2.63 Å, 4 Co at 2.53 Å, 2 Lu at 3.20 Å
Ge ×2 at 0.6667 0.3333 0.0000; neighbours 6 Co at 2.44 Å, 3 Lu at 2.92 Å
Ge ×2 at 0.6667 0.3333 0.5000; neighbours 6 Co at 2.43 Å
Ge ×2 at 0.0000 0.0000 0.6559; neighbours 1 Ge at 2.43 Å, 6 Co at 2.63 Å, 1 Lu at 2.68 Å
Volume 172.7 Å³ per formula unit, formation energy -112 kcal/mol

---

### LuCo4Ge2
Space group P4_2/mnm (No. 136), 14 atoms in the conventional cell
Cell: a = 7.166 Å, c = 3.692 Å
Lu ×2 at 0.0000 0.0000 0.0000; neighbours 6 Ge at 2.82–2.91 Å, 12 Co at 3.17 Å, 2 Lu at 3.69 Å
Co ×8 at 0.5820 0.1490 0.0000; neighbours 4 Ge at 2.37–3.22 Å, 6 Co at 2.44–2.73 Å, 3 Lu at 3.17 Å
Ge ×4 at 0.2783 0.2783 0.0000; neighbours 8 Co at 2.37–3.22 Å, 3 Lu at 2.82–2.91 Å
Volume 94.8 Å³ per formula unit, formation energy -68 kcal/mol

---

### Lu2CoGe6
Space group Amm2 (No. 38), 18 atoms in the conventional cell
Cell: a = 3.968 Å, b = 3.899 Å, c = 21.089 Å
Lu ×2 at 0.5000 0.0000 0.7768; neighbours 10 Ge at 2.89–3.12 Å, 6 Lu at 3.90–3.97 Å
Lu ×2 at 0.5000 0.5000 0.6140; neighbours 10 Ge at 2.97–3.30 Å, 4 Co at 3.04 Å, 6 Lu at 3.90–3.97 Å
Co ×2 at 0.0000 0.0000 0.5560; neighbours 5 Ge at 2.25–2.32 Å, 4 Lu at 3.04 Å
Ge ×2 at 0.5000 0.5000 0.9990; neighbours 2 Co at 2.32 Å, 5 Ge at 2.48–2.78 Å, 2 Lu at 3.11 Å
Ge ×2 at 0.5000 0.5000 0.8812; neighbours 5 Ge at 2.48–2.78 Å, 2 Lu at 2.94 Å
Ge ×2 at 0.0000 0.0000 0.9980; neighbours 2 Co at 2.30 Å, 5 Ge at 2.50–2.78 Å, 2 Lu at 3.15 Å
Ge ×2 at 0.0000 0.0000 0.8797; neighbours 5 Ge at 2.50–2.78 Å, 2 Lu at 2.94 Å
Ge ×2 at 0.0000 0.0000 0.6629; neighbours 1 Co at 2.25 Å, 2 Ge at 2.53 Å, 6 Lu at 2.97–3.12 Å
Ge ×2 at 0.0000 0.5000 0.7392; neighbours 2 Ge at 2.53 Å, 6 Lu at 2.89–3.30 Å
Volume 163.2 Å³ per formula unit, formation energy -98 kcal/mol

---

### MgCo2Ge
Space group Imm2 (No. 44), 8 atoms in the conventional cell
Cell: a = 3.048 Å, b = 4.041 Å, c = 8.425 Å
Mg ×2 at 0.5000 0.0000 0.3718; neighbours 8 Co at 2.53–2.85 Å, 4 Ge at 2.76 Å, 2 Mg at 3.05 Å
Co ×2 at 0.0000 0.0000 0.1104; neighbours 6 Co at 2.52–3.05 Å, 4 Ge at 2.55 Å, 4 Mg at 2.68–2.85 Å
Co ×2 at 0.0000 0.5000 0.3724; neighbours 4 Ge at 2.45–3.06 Å, 6 Co at 2.52–3.05 Å, 4 Mg at 2.53 Å
Ge ×2 at 0.5000 0.5000 0.1455; neighbours 8 Co at 2.45–3.06 Å, 4 Mg at 2.76 Å
Volume 51.9 Å³ per formula unit, formation energy -2 kcal/mol